# Relaxed crystal structure (calculated, machine-learned potential, ±0.05 eV per atom)

### ZnH8C4N2O6
Space group P2_1 (No. 4), 42 atoms in the conventional cell
Cell: a = 9.258 Å, b = 5.631 Å, c = 9.503 Å, β = 103.33 °
Zn ×2 at 0.2694 0.5753 0.2236; neighbours 3 O at 1.83–2.04 Å
H ×2 at 0.7395 0.4009 0.1835; neighbours 1 N at 1.02 Å
H ×2 at 0.6558 0.4966 0.3999; neighbours 1 N at 1.01 Å
H ×2 at 0.6857 0.4248 0.9903; neighbours 1 N at 1.05 Å
H ×2 at 0.7555 0.6238 0.5646; neighbours 1 N at 1.03 Å
H ×2 at 0.4420 0.4890 0.9961; neighbours 1 C at 1.09 Å
H ×2 at 0.9766 0.4908 0.5346; neighbours 1 C at 1.10 Å
H ×2 at 0.2273 0.0111 0.2056; neighbours 1 O at 0.97 Å
H ×2 at 0.0828 0.3394 0.2948; neighbours 1 O at 0.97 Å
C ×2 at 0.5213 0.4651 0.0997; neighbours 1 H at 1.09 Å, 1 O at 1.26 Å, 1 N at 1.31 Å
C ×2 at 0.8793 0.4497 0.4480; neighbours 1 H at 1.10 Å, 1 O at 1.24 Å, 1 N at 1.32 Å
C ×2 at 0.4342 0.5199 0.6038; neighbours 1 O at 1.13 Å
C ×2 at 0.1472 0.4225 0.9305; neighbours 1 O at 1.13 Å
N ×2 at 0.6589 0.4319 0.0916; neighbours 2 H at 1.02–1.05 Å, 1 C at 1.31 Å
N ×2 at 0.7519 0.5181 0.4756; neighbours 2 H at 1.01 Å, 1 C at 1.32 Å
O ×2 at 0.3746 0.4816 0.6923; neighbours 1 C at 1.13 Å
O ×2 at 0.0709 0.3460 0.8312; neighbours 1 C at 1.13 Å
O ×2 at 0.1838 0.3139 0.2855; neighbours 1 H at 0.97 Å, 1 Zn at 1.83 Å
O ×2 at 0.2739 0.8833 0.1640; neighbours 1 H at 0.97 Å, 1 Zn at 1.83 Å
O ×2 at 0.4778 0.4698 0.2156; neighbours 1 C at 1.26 Å, 1 Zn at 2.04 Å
O ×2 at 0.8929 0.3465 0.3362; neighbours 1 C at 1.24 Å
Volume 241.0 Å³ per formula unit, formation energy -14.64 eV per formula unit